## Median bond lengths in relaxed crystals (calculated)

bond,neighbours,"average length, median (Å)","average length, middle 80% (Å)",crystals,example
Cd–N,2,2.05,1.96–2.35,11,Cd9Mn2N8
Cd–N,3,2.25,2.21–2.45,14,NaCdN
Cd–N,4,2.32,2.24–2.39,41,Cd2VN3
Cd–N,5,2.41,2.24–2.42,7,Cd11C2N10
Cd–N,6,2.34,2.31–2.46,33,Cd2RuC6N6